## Solid-state reactions, energies at 0 K (calculated, from a machine-learned potential)

Li2O + MgS -> Li2S + MgO
Formation energies (kJ/mol): Li2O -601; MgS -337; Li2S -447; MgO -604.
ΔE = 1×(-447) + 1×(-604) − 1×(-601) − 1×(-337) = -113 ± 11 kJ/mol

K2S + 2 CsCl -> 2 KCl + Cs2S
Formation energies (kJ/mol): K2S -363; CsCl -444; KCl -437; Cs2S -361.
ΔE = 2×(-437) + 1×(-361) − 1×(-363) − 2×(-444) = 16 ± 15 kJ/mol

4 LuN + 3 HfF4 -> 4 LuF3 + Hf3N4
Formation energies (kJ/mol): LuN -386.6; HfF4 -1941.1; LuF3 -1683.2; Hf3N4 -1191.0.
ΔE = 4×(-1683.2) + 1×(-1191.0) − 4×(-386.6) − 3×(-1941.1) ≈ -554 ± 80 kJ/mol

2 AgBr + BaSe -> Ag2Se + BaBr2
Formation energies (kJ/mol): AgBr -93.9; BaSe -462.1; Ag2Se -41.4; BaBr2 -747.5.
ΔE = 1×(-41.4) + 1×(-747.5) − 2×(-93.9) − 1×(-462.1) ≈ -139 ± 17 kJ/mol

Li2O + BeTe -> Li2Te + BeO
Formation energies (kJ/mol): Li2O -601; BeTe -108; Li2Te -348; BeO -611.
ΔE = 1×(-348) + 1×(-611) − 1×(-601) − 1×(-108) = -250 ± 14 kJ/mol

Rb2O + BaF2 -> 2 RbF + BaO
Formation energies (kJ/mol): Rb2O -324.0; BaF2 -1213.9; RbF -557.6; BaO -552.8.
ΔE = 2×(-557.6) + 1×(-552.8) − 1×(-324.0) − 1×(-1213.9) ≈ -130 ± 10 kJ/mol

2 BeO + HfBr4 ⟶ 2 BeBr2 + HfO2   99 ± 14 kJ/mol
3 BaSe + 2 GdBr3 ⟶ 3 BaBr2 + Gd2Se3   -279 ± 40 kJ/mol
2 AgF + BaO ⟶ Ag2O + BaF2   -288 ± 10 kJ/mol

2 Li3N + 3 Ag2O -> 3 Li2O + 2 Ag3N
Formation energies (kcal/mol): Li3N -40.1; Ag2O -8.3; Li2O -143.6; Ag3N 76.2.
ΔE = 3×(-143.6) + 2×(76.2) − 2×(-40.1) − 3×(-8.3) ≈ -173 ± 13 kcal/mol

2 La2S3 + 3 HfTe2 -> 2 La2Te3 + 3 HfS2
Formation energies (kcal/mol): La2S3 -287.1; HfTe2 -68.5; La2Te3 -210.9; HfS2 -123.1.
ΔE = 2×(-210.9) + 3×(-123.1) − 2×(-287.1) − 3×(-68.5) ≈ -11 ± 13 kcal/mol

3 CaTe + 2 YBr3 -> 3 CaBr2 + Y2Te3
Formation energies (kcal/mol): CaTe -87.4; YBr3 -199.3; CaBr2 -160.6; Y2Te3 -194.0.
ΔE = 3×(-160.6) + 1×(-194.0) − 3×(-87.4) − 2×(-199.3) ≈ -15 ± 10 kcal/mol

2 Nd2Se3 + 3 ZrS2 -> 2 Nd2S3 + 3 ZrSe2
Formation energies (kcal/mol): Nd2Se3 -254.3; ZrS2 -120.6; Nd2S3 -279.2; ZrSe2 -105.2.
ΔE = 2×(-279.2) + 3×(-105.2) − 2×(-254.3) − 3×(-120.6) ≈ -4 ± 13 kcal/mol

3 CdO + Ga2S3 -> 3 CdS + Ga2O3
Formation energies (kcal/mol): CdO -61.4; Ga2S3 -100.0; CdS -36.9; Ga2O3 -262.6.
ΔE = 3×(-36.9) + 1×(-262.6) − 3×(-61.4) − 1×(-100.0) ≈ -89 ± 6 kcal/mol

MgTe + SrCl2 -> MgCl2 + SrTe
Formation energies (kcal/mol): MgTe -50; SrCl2 -200; MgCl2 -154; SrTe -93.
ΔE = 1×(-154) + 1×(-93) − 1×(-50) − 1×(-200) = 3 ± 3 kcal/mol

3 BaSe + 2 AlI3 -> 3 BaI2 + Al2Se3
Formation energies (kcal/mol): BaSe -110.4; AlI3 -72.4; BaI2 -145.8; Al2Se3 -121.5.
ΔE = 3×(-145.8) + 1×(-121.5) − 3×(-110.4) − 2×(-72.4) ≈ -83 ± 10 kcal/mol

Li3N + LuBr3 -> 3 LiBr + LuN
Formation energies (kcal/mol): Li3N -40.1; LuBr3 -183.6; LiBr -82.4; LuN -92.4.
ΔE = 3×(-82.4) + 1×(-92.4) − 1×(-40.1) − 1×(-183.6) ≈ -116 ± 6 kcal/mol

3 CaBr2 + Ga2Se3 -> 3 CaSe + 2 GaBr3
Formation energies (eV): CaBr2 -6.963; Ga2Se3 -3.712; CaSe -4.628; GaBr3 -3.870.
ΔE = 3×(-4.628) + 2×(-3.870) − 3×(-6.963) − 1×(-3.712) ≈ 2.98 ± 0.4 eV

2 AgCl + BeTe -> Ag2Te + BeCl2
Formation energies (eV): AgCl -1.32; BeTe -1.12; Ag2Te -0.34; BeCl2 -5.19.
ΔE = 1×(-0.34) + 1×(-5.19) − 2×(-1.32) − 1×(-1.12) = -1.77 ± 0.18 eV

2 CsCl + CaBr2 -> 2 CsBr + CaCl2
Formation energies (eV): CsCl -4.601; CaBr2 -6.963; CsBr -4.146; CaCl2 -8.300.
ΔE = 2×(-4.146) + 1×(-8.300) − 2×(-4.601) − 1×(-6.963) ≈ -0.43 ± 0.05 eV